Crystal structure (calculated, ±1.2 kcal/mol per atom)

### ScHfTl2
Space group Cmmm (No. 65), 8 atoms in the conventional cell
Cell: a = 6.401 Å, b = 8.577 Å, c = 3.184 Å
Hf ×2; neighbours 8 Tl at 3.11 Å, 2 Hf at 3.18 Å, 4 Sc at 3.20–4.29 Å
Sc ×2; neighbours 8 Tl at 3.11 Å, 2 Sc at 3.18 Å, 4 Hf at 3.20–4.29 Å
Tl ×4; neighbours 4 Sc at 3.11 Å, 4 Hf at 3.11 Å, 4 Tl at 3.18–3.20 Å
Volume 87.4 Å³ per formula unit, formation energy −21 kcal/mol